RI2O6 (P2_1), R = Mn, Co, Ni, Cu and Zn (calculated, from a machine-learned potential, ±3 kJ/mol per atom)

| compound | a (Å) | b (Å) | c (Å) | β (°) | volume per formula unit (Å³) | R–O distance (Å) | formation energy from the elements (kJ/mol) |
| --- | --- | --- | --- | --- | --- | --- | --- |
| MnI2O6 | 5.619 | 4.958 | 9.715 | 90.2 | 135.3 | 2.14 | -700 |
| CoI2O6 | 5.490 | 5.008 | 9.455 | 90.3 | 130.0 | 2.07 | -516 |
| NiI2O6 | 5.414 | 5.055 | 9.335 | 90.2 | 127.7 | 2.04 | -506 |
| CuI2O6 | 5.558 | 5.045 | 9.252 | 96.1 | 129.0 | 1.96 | -396 |
| ZnI2O6 | 5.474 | 5.076 | 9.419 | 90.4 | 130.8 | 2.05 | -611 |